## Crystal structures (computed, machine-learned potential, ±1.5 kcal/mol per atom)

MgMnSb2O6
Space group P1 (No. 1), 10 atoms in the conventional cell
Cell: a = 5.223 Å, b = 5.232 Å, c = 5.346 Å, α = 101.21 °, β = 101.04 °, γ = 104.79 °
Mg ×1 at 0.6416 0.3603 0.0004; neighbours 6 O at 2.00–2.17 Å
Mn ×1 at 0.0166 0.9854 0.9985; neighbours 4 O at 2.05–2.17 Å
Sb ×1 at 0.3158 0.6816 0.5012; neighbours 4 O at 1.99–2.29 Å
Sb ×1 at 0.6876 0.3108 0.4998; neighbours 6 O at 1.96–2.04 Å
O ×1 at 0.4014 0.4042 0.6822; neighbours 2 Sb at 1.99–2.04 Å, 1 Mg at 2.00 Å
O ×1 at 0.9343 0.5789 0.8205; neighbours 1 Sb at 1.97 Å, 1 Mn at 2.05 Å, 1 Mg at 2.16 Å
O ×1 at 0.6945 0.0469 0.7185; neighbours 2 Sb at 1.98–2.29 Å, 1 Mg at 2.11 Å, 1 Mn at 2.16 Å
O ×1 at 0.5934 0.5965 0.3189; neighbours 2 Sb at 1.99–2.04 Å, 1 Mg at 2.00 Å
O ×1 at 0.9550 0.3083 0.2820; neighbours 2 Sb at 1.98–2.26 Å, 1 Mg at 2.11 Å, 1 Mn at 2.17 Å
O ×1 at 0.4224 0.0644 0.1782; neighbours 1 Sb at 1.96 Å, 1 Mn at 2.05 Å, 1 Mg at 2.17 Å
Volume 134.0 Å³ per formula unit, formation energy -414 kcal/mol

Rb2TeSe4
Space group C2/m (No. 12), 14 atoms in the conventional cell
Cell: a = 10.960 Å, b = 8.506 Å, c = 5.199 Å, β = 115.79 °
Rb ×4 at 0.1753 0.5000 0.8325; neighbours 8 Se at 3.44–3.59 Å
Te ×2 at 0.0000 0.0000 0.5000; neighbours 4 Se at 2.82 Å
Se ×8 at 0.9135 0.7632 0.7621; neighbours 1 Se at 2.37 Å, 1 Te at 2.82 Å, 4 Rb at 3.44–3.59 Å
Volume 218.2 Å³ per formula unit, formation energy -118 kcal/mol

GdMn3
Space group P6_3/mmc (No. 194), 8 atoms in the conventional cell
Cell: a = 6.116 Å, c = 4.708 Å
Gd ×2 at 0.6667 0.3333 0.2500; neighbours 12 Mn at 3.05 Å, 8 Gd at 4.24–4.71 Å
Mn ×6 at 0.3011 0.1506 0.7500; neighbours 8 Mn at 2.76–3.35 Å, 4 Gd at 3.05 Å
Volume 76.3 Å³ per formula unit, formation energy 11 kcal/mol
Same arrangement of atoms: TbAg3

Na3Li3Mn2C2P2O14
Space group P1 (No. 1), 52 atoms in the conventional cell
Cell: a = 6.646 Å, b = 8.662 Å, c = 10.067 Å, α = 90.81 °, β = 90.42 °, γ = 91.94 °
Na ×1 at 0.2581 0.9096 0.8747; neighbours 6 O at 2.23–2.65 Å
Na ×1 at 0.2244 0.9109 0.3721; neighbours 7 O at 2.22–3.04 Å
Na ×1 at 0.9958 0.7547 0.6254; neighbours 7 O at 2.31–2.95 Å
Na ×1 at 0.5154 0.7574 0.1236; neighbours 6 O at 2.31–2.53 Å
Na ×1 at 0.4941 0.2477 0.8721; neighbours 7 O at 2.34–2.67 Å
Na ×1 at 0.4925 0.2445 0.3789; neighbours 7 O at 2.36–2.99 Å
Li ×1 at 0.4456 0.7059 0.6051; neighbours 4 O at 1.98–2.22 Å
Li ×1 at 0.0558 0.7064 0.1036; neighbours 4 O at 1.98–2.09 Å
Li ×1 at 0.9589 0.2827 0.8940; neighbours 4 O at 1.98–2.06 Å
Li ×1 at 0.9480 0.2873 0.3888; neighbours 4 O at 1.98–2.05 Å
Li ×1 at 0.8114 0.0987 0.6339; neighbours 3 O at 1.95–2.06 Å
Li ×1 at 0.7865 0.0987 0.1298; neighbours 3 O at 1.95–2.06 Å
Mn ×1 at 0.7562 0.6439 0.8884; neighbours 5 O at 2.08–2.15 Å
Mn ×1 at 0.7416 0.6416 0.3897; neighbours 5 O at 2.09–2.15 Å
Mn ×1 at 0.2292 0.3442 0.6125; neighbours 6 O at 2.11–2.29 Å
Mn ×1 at 0.2417 0.3479 0.1121; neighbours 6 O at 2.10–2.27 Å
P ×1 at 0.2483 0.5775 0.8531; neighbours 4 O at 1.53 Å
P ×1 at 0.2331 0.5771 0.3548; neighbours 4 O at 1.53–1.55 Å
P ×1 at 0.7383 0.4135 0.6486; neighbours 4 O at 1.52–1.55 Å
P ×1 at 0.7515 0.4161 0.1449; neighbours 4 O at 1.52–1.55 Å
C ×1 at 0.7663 0.9684 0.8709; neighbours 3 O at 1.28 Å
C ×1 at 0.7744 0.9678 0.3715; neighbours 3 O at 1.28 Å
C ×1 at 0.2689 0.0419 0.6284; neighbours 3 O at 1.28 Å
C ×1 at 0.2381 0.0446 0.1272; neighbours 3 O at 1.28 Å
O ×1 at 0.2979 0.8968 0.6391; neighbours 1 C at 1.28 Å, 1 Li at 1.98 Å, 3 Na at 2.32–2.73 Å
O ×1 at 0.2262 0.8966 0.1363; neighbours 1 C at 1.29 Å, 1 Li at 1.99 Å, 3 Na at 2.31–2.65 Å
O ×1 at 0.7318 0.9396 0.9935; neighbours 1 C at 1.28 Å, 1 Li at 1.95 Å, 1 Na at 2.49 Å
O ×1 at 0.8101 0.9410 0.4940; neighbours 1 C at 1.28 Å, 1 Li at 1.95 Å, 2 Na at 2.46–3.04 Å
O ×1 at 0.7829 0.8570 0.7862; neighbours 1 C at 1.29 Å, 1 Mn at 2.13 Å, 1 Na at 2.34 Å
O ×1 at 0.7313 0.8555 0.2899; neighbours 1 C at 1.29 Å, 1 Mn at 2.12 Å, 1 Na at 2.33 Å
O ×1 at 0.0764 0.6765 0.9044; neighbours 1 P at 1.54 Å, 1 Li at 2.03 Å, 1 Mn at 2.14 Å, 2 Na at 2.34–2.95 Å
O ×1 at 0.4432 0.6605 0.9015; neighbours 1 P at 1.53 Å, 1 Mn at 2.10 Å, 2 Na at 2.42–2.54 Å
O ×1 at 0.0563 0.6726 0.4012; neighbours 1 P at 1.53 Å, 1 Mn at 2.10 Å, 2 Na at 2.34–2.40 Å
O ×1 at 0.4240 0.6623 0.4090; neighbours 1 P at 1.54 Å, 1 Li at 2.01 Å, 1 Mn at 2.13 Å, 1 Na at 2.60 Å
O ×1 at 0.2444 0.5710 0.6993; neighbours 1 P at 1.55 Å, 1 Li at 2.00 Å, 1 Mn at 2.14 Å, 1 Na at 2.45 Å
O ×1 at 0.7295 0.5788 0.5950; neighbours 1 P at 1.54 Å, 1 Mn at 2.15 Å, 1 Li at 2.22 Å, 1 Na at 2.31 Å
O ×1 at 0.2390 0.5718 0.2012; neighbours 1 P at 1.55 Å, 1 Li at 1.98 Å, 1 Mn at 2.13 Å, 1 Na at 2.53 Å
O ×1 at 0.7801 0.5826 0.0945; neighbours 1 P at 1.54 Å, 1 Li at 2.09 Å, 1 Mn at 2.15 Å, 1 Na at 2.38 Å
O ×1 at 0.2248 0.4115 0.9031; neighbours 1 P at 1.53 Å, 1 Li at 2.06 Å, 1 Mn at 2.19 Å, 1 Na at 2.34 Å
O ×1 at 0.7737 0.4262 0.8001; neighbours 1 P at 1.54 Å, 1 Li at 2.02 Å, 1 Mn at 2.08 Å, 1 Na at 2.49 Å
O ×1 at 0.2172 0.4101 0.4037; neighbours 1 P at 1.54 Å, 1 Li at 2.05 Å, 1 Mn at 2.19 Å, 1 Na at 2.38 Å
O ×1 at 0.7557 0.4245 0.2984; neighbours 1 P at 1.55 Å, 1 Li at 2.00 Å, 1 Mn at 2.09 Å, 1 Na at 2.45 Å
O ×1 at 0.5447 0.3202 0.6178; neighbours 1 P at 1.52 Å, 1 Mn at 2.11 Å, 2 Na at 2.50–2.67 Å
O ×1 at 0.9091 0.3198 0.5866; neighbours 1 P at 1.55 Å, 2 Li at 2.03–2.06 Å, 1 Mn at 2.14 Å
O ×1 at 0.5557 0.3368 0.0968; neighbours 1 P at 1.52 Å, 1 Mn at 2.10 Å, 2 Na at 2.41–2.99 Å
O ×1 at 0.9202 0.3118 0.0953; neighbours 1 P at 1.55 Å, 2 Li at 2.06 Å, 1 Mn at 2.15 Å
O ×1 at 0.2375 0.1258 0.7324; neighbours 1 C at 1.29 Å, 1 Mn at 2.26 Å, 2 Na at 2.38–2.41 Å
O ×1 at 0.2506 0.1305 0.2322; neighbours 1 C at 1.28 Å, 1 Mn at 2.25 Å, 2 Na at 2.36–2.39 Å
O ×1 at 0.2633 0.1067 0.5150; neighbours 1 C at 1.28 Å, 2 Na at 2.22–2.36 Å, 1 Mn at 2.29 Å
O ×1 at 0.2366 0.1102 0.0139; neighbours 1 C at 1.28 Å, 2 Na at 2.23–2.52 Å, 1 Mn at 2.27 Å
O ×1 at 0.7825 0.1079 0.8293; neighbours 1 C at 1.29 Å, 2 Li at 1.98 Å, 1 Na at 2.34 Å
O ×1 at 0.7816 0.1062 0.3262; neighbours 1 C at 1.29 Å, 2 Li at 1.98 Å, 1 Na at 2.36 Å
Volume 289.6 Å³ per formula unit, formation energy -1383 kcal/mol

AsNO4
Space group P-1 (No. 2), 12 atoms in the conventional cell
Cell: a = 4.998 Å, b = 5.587 Å, c = 6.556 Å, α = 114.53 °, β = 100.15 °, γ = 92.12 °
As ×2 at 0.4200 0.1177 0.3647; neighbours 3 O at 1.79–1.90 Å, 1 As at 2.65 Å
N ×2 at 0.7666 0.5481 0.2228; neighbours 3 O at 1.20–1.37 Å
O ×2 at 0.1510 0.6601 0.8775; neighbours 1 N at 1.20 Å
O ×2 at 0.2860 0.8573 0.4236; neighbours 2 As at 1.79 Å
O ×2 at 0.2912 0.2870 0.8475; neighbours 1 N at 1.21 Å
O ×2 at 0.2641 0.4071 0.5610; neighbours 1 N at 1.37 Å, 1 As at 1.90 Å
Volume 81.3 Å³ per formula unit, formation energy -82 kcal/mol

YBO3
Space group Cmcm (No. 63), 60 atoms in the conventional cell
Cell: a = 11.298 Å, b = 6.512 Å, c = 8.788 Å
Y ×8 at 0.6701 0.5000 0.0000; neighbours 8 O at 2.24–2.45 Å
Y ×4 at 0.5000 0.0000 0.0000; neighbours 8 O at 2.26–2.42 Å
B ×8 at 0.8796 0.2862 0.2500; neighbours 4 O at 1.44–1.50 Å
B ×4 at 0.5000 0.4245 0.2500; neighbours 4 O at 1.45–1.50 Å
O ×8 at 0.6086 0.4434 0.7500; neighbours 2 B at 1.50 Å, 2 Y at 2.33 Å
O ×4 at 0.0000 0.6175 0.7500; neighbours 2 B at 1.50 Å, 2 Y at 2.33 Å
O ×16 at 0.8250 0.6588 0.6078; neighbours 1 B at 1.44 Å, 3 Y at 2.24–2.42 Å
O ×8 at 0.0000 0.1840 0.6058; neighbours 1 B at 1.45 Å, 3 Y at 2.26–2.45 Å
Volume 53.9 Å³ per formula unit, formation energy -405 kcal/mol

Ba2SrNp
Space group I4/mmm (No. 139), 8 atoms in the conventional cell
Cell: a = 6.505 Å, c = 9.302 Å
Ba ×4 at 0.0000 0.5000 0.7500; neighbours 4 Np at 4.00 Å, 4 Sr at 4.00 Å, 6 Ba at 4.60–4.65 Å
Sr ×2 at 0.0000 0.0000 0.5000; neighbours 8 Ba at 4.00 Å, 6 Np at 4.60–4.65 Å
Np ×2 at 0.0000 0.0000 0.0000; neighbours 8 Ba at 4.00 Å, 6 Sr at 4.60–4.65 Å
Volume 196.8 Å³ per formula unit, formation energy 42 kcal/mol
Same arrangement of atoms: Mg2CdHg, LiZrPd2, MgScTl2, Hf2RuIr

ZrO2
Space group I4_1/amd (No. 141), 12 atoms in the conventional cell, origin choice 2
Cell: a = 4.007 Å, c = 10.593 Å
Zr ×4 at 0.5000 0.7500 0.3750; neighbours 6 O at 2.07–2.14 Å
O ×8 at 0.5000 0.7500 0.1731; neighbours 3 Zr at 2.07–2.14 Å
Volume 42.5 Å³ per formula unit, formation energy -258 kcal/mol
Same arrangement of atoms: SnO2, TeN2